## Relaxed crystal structure (calculated, machine-learned potential, ±0.03 eV/atom)

### CdGeO3
Space group I4_1/a (No. 88), 160 atoms in the conventional cell
Cell: a = 12.358 Å, c = 12.197 Å
Cd ×8; neighbours 6 O at 2.24–2.29 Å
Cd ×8; neighbours 8 O at 2.31–2.58 Å
Cd ×16; neighbours 6 O at 2.23–2.46 Å
Ge ×16; neighbours 4 O at 1.73–1.80 Å
Ge ×4; neighbours 4 O at 1.76 Å
Ge ×4; neighbours 4 O at 1.75 Å
Ge ×8; neighbours 6 O at 1.86–1.92 Å
O ×16; neighbours 2 Ge at 1.76–1.92 Å, 1 Cd at 2.38 Å
O ×16; neighbours 1 Ge at 1.75 Å, 3 Cd at 2.24–2.31 Å
O ×16; neighbours 1 Ge at 1.73 Å, 3 Cd at 2.26–2.46 Å
O ×16; neighbours 2 Ge at 1.78–1.86 Å, 1 Cd at 2.58 Å
O ×16; neighbours 2 Ge at 1.80–1.89 Å, 2 Cd at 2.42–2.44 Å
O ×16; neighbours 1 Ge at 1.74 Å, 3 Cd at 2.23–2.39 Å
Volume 58.2 Å³ per formula unit, formation energy -1.779 eV/atom